# Polymorphs of Sr3NiInO6 (calculated, ±7 kJ/mol)

A) C2/c, 146.5 Å³ per formula unit, energy above the lowest 0.8 kJ/mol; a = 9.016 Å, b = 9.557 Å, c = 6.809 Å, β = 92.5 °
   Sr: 8 O at 2.47–2.68 Å
   In: 6 O at 2.14–2.25 Å
   Ni: 6 O at 1.91–2.13 Å
   O: 1 Ni at 1.91–2.13 Å, 1 In at 2.14–2.25 Å, 4 Sr at 2.47–2.68 Å
B) P2_1/c, 146.6 Å³ per formula unit, energy above the lowest 0.0 kJ/mol; a = 9.307 Å, b = 9.598 Å, c = 6.575 Å, β = 93.5 °
   Sr: 8 O at 2.44–2.68 Å
   In: 6 O at 2.14–2.24 Å
   Ni: 6 O at 1.91–2.13 Å
   O: 1 Ni at 1.91–2.13 Å, 1 In at 2.14–2.24 Å, 4 Sr at 2.44–2.68 Å


# Bond lengths by coordination number

bond: In(III)–Te
neighbours: 4
average length, median (Å): 2.78
average length, middle 80% (Å): 2.77–2.80
crystals: 18
example: AgCdInTe3


# Lowest-energy products of mixtures of solids, 0 K

In2Te3 + 2 Tb = 2 In + Tb2Te3
Formation energies (kcal/mol): In2Te3 -45; Tb 0; In 0; Tb2Te3 -188.
ΔE = 2×(0) + 1×(-188) − 1×(-45) − 2×(0) = -143 ± 6 kcal/mol

BeSe + SrSe: no products of lower energy found


# Tellurides of In (±0.7 kcal/mol per atom of the compound)

compound	Te per In	formation energy per In (kcal/mol)	formation energy per Te (kcal/mol)
In4Te3	0.75	-14	-19
InTe	1.00	-17	-17
In3Te4	1.33	-20	-15
In2Te3	1.50	-23	-15
In2Te5	2.50	-23	-9

3 InTe + Te -> In3Te4: -9 ± 6 kcal/mol, or -9 per Te
2 In3Te4 + Te -> 3 In2Te3: -17 ± 13 kcal/mol, or -17 per Te


# Coordination of In by Te alone, 108 crystal sites

neighbours	share
4	78%
6	18%
5	3%
other	2%


# Polymorphs of MnIn2Te4 (±7 meV/atom)

1) Pnma, 219.4 Å³ per formula unit, relative energy 6 meV/atom; a = 28.249 Å, b = 4.369 Å, c = 7.111 Å
   Mn (0.193, 0.250, 0.863): 6 Te at 2.89–2.99 Å
   In (0.652, 0.750, 0.027): 4 Te at 2.76–2.79 Å
   In (0.451, 0.250, 0.577): 4 Te at 2.75–2.84 Å
   Te (0.605, 0.250, 0.868): 2 In at 2.79 Å, 1 Mn at 2.98 Å
   Te (0.505, 0.250, 0.240): 3 In at 2.84 Å
   Te (0.147, 0.750, 0.083): 2 In at 2.75–2.78 Å, 2 Mn at 2.99 Å
   Te (0.763, 0.250, 0.337): 1 In at 2.76 Å, 3 Mn at 2.89 Å

2) I-4, 236.4 Å³ per formula unit, relative energy 0 meV/atom; a = 6.188 Å, c = 12.351 Å
   Mn (0.000, 0.000, 0.500): 4 Te at 2.75 Å
   In (0.500, 0.000, 0.750): 4 Te at 2.79 Å
   In (0.500, 0.500, 0.500): 4 Te at 2.78 Å
   Te (0.777, 0.727, 0.636): 1 Mn at 2.75 Å, 2 In at 2.78 Å

3) I-42m, 236.0 Å³ per formula unit, relative energy 3 meV/atom; a = 6.164 Å, c = 12.420 Å
   Mn (0.000, 0.000, 0.500): 4 Te at 2.75 Å
   In (0.000, 0.500, 0.750): 4 Te at 2.79 Å
   Te (0.773, 0.227, 0.889): 1 Mn at 2.75 Å, 2 In at 2.79 Å


# Polymorphs of MgIn2Te4 (±1.1 kcal/mol)

A) I-42m, 239.0 Å³ per formula unit, relative energy 0.6 kcal/mol; a = 6.184 Å, c = 12.502 Å
   Mg (0.500, 0.500, 0.000): 4 Te at 2.78 Å
   In (0.500, 0.000, 0.250): 4 Te at 2.79 Å
   Te (0.274, 0.726, 0.387): 1 Mg at 2.78 Å, 2 In at 2.79 Å

B) I-4, 239.9 Å³ per formula unit, relative energy 0.0 kcal/mol; a = 6.232 Å, c = 12.352 Å
   Mg (0.000, 0.000, 0.500): 4 Te at 2.79 Å
   In (0.500, 0.000, 0.750): 4 Te at 2.79 Å
   In (0.500, 0.500, 0.500): 4 Te at 2.78 Å
   Te (0.726, 0.774, 0.363): 2 In at 2.78 Å, 1 Mg at 2.79 Å


# Lowest-energy products of mixtures of solids, 0 K

In2Te3 + 2 Pr → 2 In + Pr2Te3
Formation energies (eV): In2Te3 -1.967; Pr 0.000; In 0.000; Pr2Te3 -8.603.
ΔE = 2×(0.000) + 1×(-8.603) − 1×(-1.967) − 2×(0.000) ≈ -6.64 ± 0.3 eV

RbI + Li: no products of lower energy found

7 Si3N4 + 21 LaN → 2 La3Si6N11 + 3 La5Si3N9
Formation energies (eV): Si3N4 -8.7518; LaN -2.8215; La3Si6N11 -29.1666; La5Si3N9 -25.1592.
ΔE = 2×(-29.1666) + 3×(-25.1592) − 7×(-8.7518) − 21×(-2.8215) ≈ -13.30 ± 1.4 eV

3 FeF2 + 2 Er → 3 Fe + 2 ErF3
Formation energies (eV): FeF2 -7.40; Er 0.00; Fe 0.00; ErF3 -17.69.
ΔE = 3×(0.00) + 2×(-17.69) − 3×(-7.40) − 2×(0.00) = -13.18 ± 0.2 eV

IrF4 + TlF3: no products of lower energy found

Ga2Te3 + 3 Zn → 2 Ga + 3 ZnTe
Formation energies (eV): Ga2Te3 -2.044; Zn 0.000; Ga 0.000; ZnTe -1.214.
ΔE = 2×(0.000) + 3×(-1.214) − 1×(-2.044) − 3×(0.000) ≈ -1.60 ± 0.3 eV

3 Li3N + CrN → 2 Li + Li7CrN4
Formation energies (eV): Li3N -1.74; CrN -1.21; Li 0.00; Li7CrN4 -7.73.
ΔE = 2×(0.00) + 1×(-7.73) − 3×(-1.74) − 1×(-1.21) = -1.30 ± 1.2 eV

3 HgF2 + 2 Er → 3 Hg + 2 ErF3
Formation energies (eV): HgF2 -4.62; Er 0.00; Hg 0.00; ErF3 -17.69.
ΔE = 3×(0.00) + 2×(-17.69) − 3×(-4.62) − 2×(0.00) = -21.52 ± 0.2 eV

RuF4 + ThF4: no products of lower energy found

6 Pr2S3 + 5 GeS2 → Pr12Ge5S28
Formation energies (eV): Pr2S3 -12.133; GeS2 -1.322; Pr12Ge5S28 -80.418.
ΔE = 1×(-80.418) − 6×(-12.133) − 5×(-1.322) ≈ -1.01 ± 0.9 eV